NaMg6BiO8 polymorphs (computed, ±7 meV/atom)

1) P4mm, 179.1 Å³ per formula unit, relative energy 0 meV/atom; a = 4.229 Å, c = 10.013 Å
   Na: 5 O at 2.12–2.26 Å
   Mg: 5 to 6 O at 1.98–2.19 Å
   Bi: 5 O at 2.20–2.66 Å
   O: 1 to 6 Mg at 1.98–2.19 Å, 0 to 2 Na at 2.12–2.26 Å, 0 to 2 Bi at 2.20–2.66 Å

2) P4/mmm, 172.7 Å³ per formula unit, relative energy 96 meV/atom; a = 4.411 Å, c = 8.873 Å
   Na: 6 O at 2.17–2.21 Å
   Mg: 6 O at 1.99–2.44 Å
   Bi: 6 O at 2.21–2.27 Å
   O: 0 to 2 Na at 2.17–2.21 Å, 4 to 6 Mg at 1.99–2.44 Å, 0 to 2 Bi at 2.21–2.27 Å

---

NaMg6CO8 polymorphs (±10 kJ/mol)

a) Cm, 151.2 Å³ per formula unit, relative energy 119.0 kJ/mol; a = 5.980 Å, b = 5.943 Å, c = 8.510 Å, β = 91.5 °
   Na: 6 O at 2.11–2.50 Å
   Mg: 6 O at 1.95–2.39 Å
   C: 3 O at 1.38–1.42 Å
   O: 4 to 6 Mg at 1.95–2.39 Å, 0 to 2 Na at 2.11–2.50 Å, 0 to 1 C at 1.38–1.42 Å

b) Cm, 151.9 Å³ per formula unit, relative energy 0.0 kJ/mol; a = 5.905 Å, b = 5.956 Å, c = 8.647 Å, β = 92.1 °
   Na: 6 O at 2.13–2.27 Å
   Mg: 6 O at 1.96–2.50 Å
   C: 3 O at 1.34–1.51 Å
   O: 2 to 6 Mg at 1.96–2.50 Å, 0 to 2 Na at 2.13–2.27 Å, 0 to 1 C at 1.34–1.51 Å

---

NaMg6Ce polymorphs (±5 kJ/mol)

a) Amm2, 208.9 Å³ per formula unit, relative energy 27.7 kJ/mol
   Na: 10 Mg at 3.24–3.67 Å, 2 Ce at 3.32 Å
   Ce: 10 Mg at 3.31–3.47 Å, 2 Na at 3.32 Å
   Mg: 7 Mg at 3.17–3.42 Å, 2 Na at 3.27 Å, 2 Ce at 3.44–3.47 Å
   Mg: 8 Mg at 3.19–3.27 Å, 2 Ce at 3.31 Å
   Mg: 7 Mg at 3.17–3.36 Å, 2 Na at 3.24–3.67 Å, 2 Ce at 3.31 Å
   Mg: 8 Mg at 3.27–3.37 Å, 2 Na at 3.32 Å
b) Pm, 213.5 Å³ per formula unit, relative energy 0.0 kJ/mol
   Na: 9 Mg at 3.21–3.80 Å, 2 Ce at 3.84 Å
   Ce: 14 Mg at 3.28–4.01 Å, 2 Na at 3.84 Å, 2 Ce at 5.04 Å
   Mg: 7 Mg at 3.07–3.43 Å, 2 Na at 3.25 Å, 2 Ce at 3.33–3.85 Å
   Mg: 7 Mg at 3.01–3.43 Å, 1 Na at 3.23 Å, 2 Ce at 3.28–3.30 Å
   Mg: 6 Mg at 3.07–3.37 Å, 2 Ce at 3.29 Å, 2 Na at 3.80 Å
   Mg: 8 Mg at 2.86–3.25 Å, 2 Ce at 3.69 Å, 2 Na at 3.79 Å
   Mg: 8 Mg at 2.86–3.25 Å, 2 Ce at 3.56 Å
   Mg: 6 Mg at 3.05–3.37 Å, 2 Na at 3.21 Å, 4 Ce at 3.81–4.01 Å

---

NaMg6Co polymorphs (±1.2 kcal/mol)

A) Amm2, 167.4 Å³ per formula unit, energy above the lowest 17.0 kcal/mol; a = 4.730 Å, b = 7.389 Å, c = 9.578 Å
   Na (0.500, 0.500, 0.100): 12 Mg at 3.00–3.71 Å, 2 Co at 3.71 Å
   Mg (0.000, 0.254, 0.128): 2 Co at 2.89–3.17 Å, 8 Mg at 2.98–3.44 Å, 2 Na at 3.00 Å
   Mg (0.000, 0.500, 0.870): 10 Mg at 2.98–3.26 Å, 2 Na at 3.24 Å
   Mg (0.500, 0.205, 0.870): 2 Co at 2.82 Å, 9 Mg at 2.96–3.44 Å, 2 Na at 3.00–3.10 Å
   Mg (0.500, 0.500, 0.635): 10 Mg at 2.96–3.26 Å, 2 Co at 3.27 Å, 2 Na at 3.71 Å
   Co (0.000, 0.500, 0.399): 10 Mg at 2.82–3.27 Å, 2 Na at 3.71 Å

B) Cmmm, 173.1 Å³ per formula unit, energy above the lowest 0.0 kcal/mol; a = 14.688 Å, b = 14.723 Å, c = 3.201 Å
   Na (0.000, 0.500, 0.500): 2 Na at 3.20 Å, 12 Mg at 3.47–3.74 Å
   Na (0.500, 0.500, 0.500): 2 Na at 3.20 Å, 12 Mg at 3.47–3.74 Å
   Mg (0.500, 0.754, 0.500): 10 Mg at 3.08–3.20 Å, 2 Na at 3.62–3.74 Å
   Mg (0.755, 0.000, 0.500): 10 Mg at 3.09–3.20 Å, 2 Na at 3.61–3.74 Å
   Mg (0.850, 0.354, 0.000): 2 Co at 2.66 Å, 8 Mg at 3.00–3.20 Å, 2 Na at 3.47 Å
   Mg (0.854, 0.850, 0.000): 2 Co at 2.66 Å, 8 Mg at 3.00–3.20 Å, 2 Na at 3.47 Å
   Co (0.750, 0.750, 0.500): 8 Mg at 2.66 Å, 2 Co at 3.20 Å